# Relaxed crystal structures (computed, from a machine-learned potential, ±0.03 eV/atom)

CoN7ClO5
Space group Pna2_1 (No. 33), 56 atoms in the conventional cell
Cell: a = 12.751 Å, b = 10.213 Å, c = 7.694 Å
Co ×4 at 0.8040 0.6420 0.2884; neighbours 3 N at 1.58–1.68 Å
N ×4 at 0.7551 0.4895 0.2999; neighbours 1 Cl at 1.59 Å, 1 Co at 1.68 Å
N ×4 at 0.8492 0.0787 0.1823; neighbours 2 O at 1.19 Å
N ×4 at 0.5755 0.9919 0.3295; neighbours 3 O at 1.23 Å
N ×4 at 0.0218 0.8649 0.0240; neighbours 1 N at 1.10 Å
N ×4 at 0.9722 0.1385 0.6664; neighbours 1 N at 1.10 Å
N ×4 at 0.7850 0.7406 0.1333; neighbours 1 Co at 1.58 Å
N ×4 at 0.1237 0.3004 0.9494; neighbours 1 Co at 1.65 Å
Cl ×4 at 0.6864 0.3765 0.2138; neighbours 1 N at 1.59 Å
O ×4 at 0.9064 0.1607 0.1255; neighbours 1 N at 1.19 Å
O ×4 at 0.5798 0.9344 0.1883; neighbours 1 N at 1.24 Å
O ×4 at 0.3965 0.0666 0.9625; neighbours 1 N at 1.24 Å
O ×4 at 0.7873 0.0770 0.2994; neighbours 1 N at 1.20 Å
O ×4 at 0.5436 0.1055 0.3372; neighbours 1 N at 1.23 Å
Volume 250.5 Å³ per formula unit, formation energy 0.723 eV/atom

CoN6Cl2O2
Space group P-1 (No. 2), 22 atoms in the conventional cell
Cell: a = 6.230 Å, b = 6.867 Å, c = 9.320 Å, α = 83.36 °, β = 75.05 °, γ = 64.18 °
Co ×2 at 0.7258 0.0463 0.2499; neighbours 5 N at 1.62–2.04 Å
N ×2 at 0.0751 0.3800 0.2807; neighbours 2 O at 1.19 Å
N ×2 at 0.7762 0.0217 0.0387; neighbours 1 Cl at 1.52 Å, 1 Co at 1.93 Å
N ×2 at 0.7108 0.0086 0.4622; neighbours 1 Cl at 1.52 Å, 1 Co at 1.95 Å
N ×2 at 0.0816 0.8253 0.2207; neighbours 1 Cl at 1.51 Å, 1 Co at 2.04 Å
N ×2 at 0.5697 0.8398 0.2761; neighbours 1 Cl at 1.52 Å, 1 Co at 2.00 Å
N ×2 at 0.5896 0.3084 0.2542; neighbours 1 Co at 1.62 Å
Cl ×2 at 0.4193 0.8086 0.4257; neighbours 2 N at 1.52 Å
Cl ×2 at 0.2587 0.7899 0.0703; neighbours 2 N at 1.51 Å
O ×2 at 0.9208 0.4035 0.3928; neighbours 1 N at 1.19 Å
O ×2 at 0.0763 0.3816 0.1521; neighbours 1 N at 1.20 Å
Volume 173.4 Å³ per formula unit, formation energy 1.471 eV/atom

CoN6Cl2O2
Space group P-1 (No. 2), 22 atoms in the conventional cell
Cell: a = 6.656 Å, b = 7.282 Å, c = 7.676 Å, α = 73.32 °, β = 89.28 °, γ = 84.92 °
Co ×2 at 0.7569 0.9426 0.9652; neighbours 1 N at 1.73 Å, 4 Cl at 2.26–2.42 Å
N ×2 at 0.7379 0.7560 0.6824; neighbours 2 O at 1.21–1.23 Å, 1 N at 1.34 Å
N ×2 at 0.7750 0.7704 0.8484; neighbours 1 N at 1.34 Å, 1 Co at 1.73 Å
N ×2 at 0.6730 0.3697 0.3998; neighbours 3 N at 1.45 Å
N ×2 at 0.8516 0.2565 0.3660; neighbours 3 N at 1.45 Å
N ×2 at 0.7926 0.4444 0.2395; neighbours 3 N at 1.45 Å
N ×2 at 0.6751 0.2827 0.2506; neighbours 3 N at 1.45 Å
Cl ×2 at 0.5131 0.1728 0.8283; neighbours 2 Co at 2.26–2.42 Å
Cl ×2 at 0.9844 0.8807 0.2022; neighbours 2 Co at 2.30–2.38 Å
O ×2 at 0.6956 0.8993 0.5574; neighbours 1 N at 1.21 Å
O ×2 at 0.7551 0.5874 0.6798; neighbours 1 N at 1.23 Å
Volume 177.5 Å³ per formula unit, formation energy 0.746 eV/atom

CoNCl4O3
Space group P-1 (No. 2), 36 atoms in the conventional cell
Cell: a = 8.953 Å, b = 9.265 Å, c = 9.737 Å, α = 89.92 °, β = 88.89 °, γ = 89.85 °
Co ×2 at 0.2519 0.6481 0.8743; neighbours 4 Cl at 2.12 Å
Co ×2 at 0.7480 0.1478 0.6267; neighbours 4 Cl at 2.12 Å
N ×2 at 0.7604 0.7948 0.9234; neighbours 3 O at 1.23 Å
N ×2 at 0.2396 0.2953 0.5766; neighbours 3 O at 1.23 Å
Cl ×2 at 0.8179 0.4479 0.9374; neighbours 1 Co at 2.12 Å
Cl ×2 at 0.2820 0.8721 0.9059; neighbours 1 Co at 2.12 Å
Cl ×2 at 0.5461 0.0540 0.6987; neighbours 1 Co at 2.12 Å
Cl ×2 at 0.9157 0.1129 0.7734; neighbours 1 Co at 2.12 Å
Cl ×2 at 0.4544 0.5529 0.8041; neighbours 1 Co at 2.12 Å
Cl ×2 at 0.0855 0.6140 0.7264; neighbours 1 Co at 2.12 Å
Cl ×2 at 0.7178 0.3720 0.5946; neighbours 1 Co at 2.12 Å
Cl ×2 at 0.1840 0.9487 0.5618; neighbours 1 Co at 2.12 Å
O ×2 at 0.8823 0.8118 0.9773; neighbours 1 N at 1.23 Å
O ×2 at 0.6455 0.7943 0.9962; neighbours 1 N at 1.24 Å
O ×2 at 0.2487 0.2788 0.7015; neighbours 1 N at 1.23 Å
O ×2 at 0.7513 0.7781 0.7985; neighbours 1 N at 1.23 Å
O ×2 at 0.3544 0.2945 0.5037; neighbours 1 N at 1.24 Å
O ×2 at 0.1176 0.3127 0.5227; neighbours 1 N at 1.23 Å
Volume 201.9 Å³ per formula unit, formation energy -0.167 eV/atom